# Crystal structure (calculated, ±3 kJ/mol per atom)

AuPS4
Space group P-1 (No. 2), 12 atoms in the conventional cell
Cell: a = 5.772 Å, b = 6.911 Å, c = 7.971 Å, α = 77.03 °, β = 87.72 °, γ = 79.35 °
P ×2 at 0.7295 0.2468 0.2459; neighbours 4 S at 2.03–2.05 Å
Au ×1 at 0.5000 0.5000 0.5000; neighbours 4 S at 2.34 Å
Au ×1 at 0.0000 0.0000 0.0000; neighbours 4 S at 2.34 Å
S ×2 at 0.2939 0.7135 0.0151; neighbours 1 P at 2.04 Å, 1 Au at 2.34 Å
S ×2 at 0.4162 0.2470 0.3723; neighbours 1 P at 2.03 Å, 1 Au at 2.34 Å
S ×2 at 0.0398 0.0235 0.7030; neighbours 1 P at 2.05 Å, 1 Au at 2.34 Å
S ×2 at 0.1641 0.5215 0.6747; neighbours 1 P at 2.05 Å, 1 Au at 2.34 Å
Volume 152.3 Å³ per formula unit, formation energy -86 kJ/mol